Crystal structures (calculated, ±0.05 eV per atom)

Al4UB3O14
Space group P2_1 (No. 4), 44 atoms in the conventional cell
Cell: a = 9.423 Å, b = 5.584 Å, c = 10.547 Å, β = 112.02 °
U ×2 at 0.1061 0.2653 0.7704; neighbours 8 O at 1.77–3.03 Å
Al ×2 at 0.4192 0.2489 0.2370; neighbours 5 O at 1.70–2.29 Å
Al ×2 at 0.4991 0.9978 0.4999; neighbours 6 O at 1.86–1.92 Å
Al ×2 at 0.8596 0.7484 0.6605; neighbours 5 O at 1.78–1.93 Å
Al ×2 at 0.4975 0.9999 0.9982; neighbours 6 O at 1.82–1.93 Å
B ×2 at 0.7943 0.2474 0.5757; neighbours 3 O at 1.36 Å
B ×2 at 0.4963 0.7493 0.2505; neighbours 3 O at 1.35–1.39 Å
B ×2 at 0.7874 0.2487 0.1437; neighbours 3 O at 1.36 Å
O ×2 at 0.6400 0.7491 0.5717; neighbours 4 Al at 1.87–2.29 Å
O ×2 at 0.0138 0.2547 0.8888; neighbours 1 U at 1.77 Å
O ×2 at 0.6389 0.2460 0.5262; neighbours 1 B at 1.36 Å, 2 Al at 1.86 Å
O ×2 at 0.8824 0.0464 0.6121; neighbours 1 B at 1.36 Å, 1 Al at 1.78 Å, 1 U at 2.47 Å
O ×2 at 0.1226 0.9532 0.3958; neighbours 1 B at 1.36 Å, 1 Al at 1.78 Å, 1 U at 2.45 Å
O ×2 at 0.5097 0.2504 0.8792; neighbours 1 B at 1.35 Å, 2 Al at 1.91 Å
O ×2 at 0.4597 0.2491 0.0926; neighbours 3 Al at 1.70–1.83 Å
O ×2 at 0.7121 0.0371 0.0997; neighbours 1 B at 1.37 Å, 1 Al at 1.91 Å, 1 U at 2.31 Å
O ×2 at 0.2808 0.9666 0.8921; neighbours 1 B at 1.36 Å, 1 Al at 1.93 Å, 1 U at 2.36 Å
O ×2 at 0.2213 0.2485 0.2087; neighbours 2 Al at 1.78–1.81 Å
O ×2 at 0.4928 0.9620 0.3173; neighbours 1 B at 1.39 Å, 2 Al at 1.82–1.92 Å
O ×2 at 0.5050 0.0351 0.6826; neighbours 1 B at 1.39 Å, 2 Al at 1.82–1.92 Å
O ×2 at 0.1916 0.2685 0.6455; neighbours 1 U at 1.78 Å
O ×2 at 0.0639 0.7274 0.7660; neighbours 1 B at 1.37 Å, 1 Al at 1.83 Å, 2 U at 2.61–3.03 Å
Volume 257.3 Å³ per formula unit, formation energy -66.73 eV per formula unit

---

Rh18Zn10AlB8
Space group P4/mbm (No. 127), 74 atoms in the conventional cell
Cell: a = 17.643 Å, c = 2.854 Å
Al ×2 at 0.0000 0.0000 0.0000; neighbours 8 Rh at 2.53 Å, 2 Al at 2.85 Å
Zn ×4 at 0.5507 0.0507 0.0000; neighbours 4 Zn at 2.53–2.95 Å, 2 B at 2.57 Å, 8 Rh at 2.61–2.79 Å
Zn ×8 at 0.0318 0.1884 0.0000; neighbours 10 Rh at 2.70–2.83 Å, 2 Zn at 2.85 Å
Zn ×4 at 0.2100 0.7100 0.0000; neighbours 8 Rh at 2.66–2.70 Å, 3 Zn at 2.85–3.02 Å
Zn ×4 at 0.6688 0.1688 0.0000; neighbours 8 Rh at 2.56 Å, 4 Zn at 2.85–3.02 Å
B ×8 at 0.3346 0.0388 0.0000; neighbours 6 Rh at 2.10–2.19 Å, 1 Zn at 2.57 Å
B ×8 at 0.1675 0.1243 0.0000; neighbours 6 Rh at 2.10–2.21 Å
Rh ×8 at 0.2556 0.0877 0.5000; neighbours 4 B at 2.17–2.21 Å, 4 Zn at 2.66–2.81 Å, 6 Rh at 2.70–2.87 Å
Rh ×8 at 0.0483 0.3253 0.5000; neighbours 2 B at 2.10 Å, 6 Zn at 2.56–2.82 Å, 6 Rh at 2.70–3.15 Å
Rh ×8 at 0.1599 0.2114 0.5000; neighbours 2 B at 2.10 Å, 6 Zn at 2.56–2.70 Å, 6 Rh at 2.76–3.21 Å
Rh ×8 at 0.0982 0.0666 0.5000; neighbours 2 B at 2.14 Å, 2 Al at 2.53 Å, 4 Zn at 2.75–2.83 Å, 6 Rh at 2.78–2.96 Å
Rh ×4 at 0.0817 0.5817 0.5000; neighbours 4 B at 2.19 Å, 4 Zn at 2.79 Å, 6 Rh at 2.82–2.87 Å
Volume 444.3 Å³ per formula unit, formation energy -18.01 eV per formula unit
Same arrangement of atoms: CrRh18Zn10B8, Rh18CuZn10B8, CoRh18Zn10B8, Rh18Zn10B8Ge

---

Ta3AlB8
Space group P6/mmm (No. 191), 12 atoms in the conventional cell
Cell: a = 3.042 Å, c = 13.460 Å
Ta ×2 at 0.0000 0.0000 0.7460; neighbours 12 B at 2.40–2.50 Å, 7 Ta at 3.04–3.31 Å, 1 Al at 3.42 Å
Ta ×1 at 0.0000 0.0000 0.5000; neighbours 12 B at 2.43 Å, 8 Ta at 3.04–3.31 Å
Al ×1 at 0.0000 0.0000 0.0000; neighbours 12 B at 2.40 Å, 2 Ta at 3.42 Å
B ×4 at 0.3333 0.6667 0.8787; neighbours 3 B at 1.76 Å, 3 Al at 2.40 Å, 3 Ta at 2.50 Å
B ×4 at 0.3333 0.6667 0.6244; neighbours 3 B at 1.76 Å, 6 Ta at 2.40–2.43 Å
Volume 107.9 Å³ per formula unit, formation energy -6.29 eV per formula unit

---

BaAl
Space group Pnma (No. 62), 8 atoms in the conventional cell
Cell: a = 9.638 Å, b = 4.634 Å, c = 6.601 Å
Ba ×4 at 0.6782 0.7500 0.6009; neighbours 7 Al at 3.56–3.69 Å, 10 Ba at 4.26–5.21 Å
Al ×4 at 0.0236 0.7500 0.4082; neighbours 2 Al at 2.65 Å, 7 Ba at 3.56–3.69 Å
Volume 73.7 Å³ per formula unit, formation energy -0.36 eV per formula unit

---

Ba3Al5
Space group P6_3/mmc (No. 194), 16 atoms in the conventional cell
Cell: a = 5.999 Å, c = 14.667 Å
Ba ×2 at 0.0000 0.0000 0.5000; neighbours 12 Al at 3.84–4.01 Å, 6 Ba at 3.92 Å
Ba ×4 at 0.3333 0.6667 0.8742; neighbours 10 Al at 3.47–3.51 Å, 7 Ba at 3.64–5.06 Å
Al ×6 at 0.8440 0.6880 0.7500; neighbours 4 Al at 2.72–2.81 Å, 6 Ba at 3.51–4.01 Å
Al ×4 at 0.3333 0.6667 0.1132; neighbours 3 Al at 2.72 Å, 7 Ba at 3.47–3.84 Å
Volume 228.6 Å³ per formula unit, formation energy -2.48 eV per formula unit

---

LiBa2AlC4N8
Space group P2_12_12_1 (No. 19), 64 atoms in the conventional cell
Cell: a = 6.843 Å, b = 11.745 Å, c = 11.795 Å
Ba ×4 at 0.7152 0.6208 0.9060; neighbours 8 N at 2.83–2.92 Å
Ba ×4 at 0.7061 0.1214 0.0870; neighbours 8 N at 2.78–3.01 Å
Li ×4 at 0.4674 0.3735 0.1689; neighbours 4 N at 2.03–2.08 Å
Al ×4 at 0.9752 0.6216 0.1662; neighbours 4 N at 1.84 Å
C ×4 at 0.7801 0.6710 0.3582; neighbours 2 N at 1.20–1.26 Å
C ×4 at 0.8426 0.4173 0.1217; neighbours 2 N at 1.20–1.25 Å
C ×4 at 0.3447 0.5768 0.1108; neighbours 2 N at 1.21–1.25 Å
C ×4 at 0.7355 0.8197 0.1355; neighbours 2 N at 1.21–1.25 Å
N ×4 at 0.8564 0.7469 0.1026; neighbours 1 C at 1.25 Å, 1 Al at 1.84 Å, 2 Ba at 2.91 Å
N ×4 at 0.2418 0.6447 0.1667; neighbours 1 C at 1.25 Å, 1 Al at 1.84 Å, 2 Ba at 2.89–2.94 Å
N ×4 at 0.9305 0.4971 0.0729; neighbours 1 C at 1.25 Å, 1 Al at 1.86 Å, 2 Ba at 2.86–3.01 Å
N ×4 at 0.8939 0.5994 0.3142; neighbours 1 C at 1.26 Å, 1 Al at 1.85 Å, 2 Ba at 2.90–2.99 Å
N ×4 at 0.6689 0.7372 0.4020; neighbours 1 C at 1.20 Å, 1 Li at 2.03 Å, 2 Ba at 2.87–2.91 Å
N ×4 at 0.4448 0.5109 0.0581; neighbours 1 C at 1.21 Å, 1 Li at 2.08 Å, 2 Ba at 2.83–2.88 Å
N ×4 at 0.7593 0.3410 0.1696; neighbours 1 C at 1.20 Å, 1 Li at 2.03 Å, 2 Ba at 2.78–2.83 Å
N ×4 at 0.6214 0.8930 0.1635; neighbours 1 C at 1.21 Å, 1 Li at 2.08 Å, 2 Ba at 2.89 Å
Volume 237.0 Å³ per formula unit, formation energy -11.90 eV per formula unit